# Relaxed crystal structures (calculated, machine-learned potential, ±0.05 eV/atom)

### MgZn2CuWO6
Space group P1 (No. 1), 11 atoms in the conventional cell
Cell: a = 5.226 Å, b = 5.241 Å, c = 5.843 Å, α = 115.36 °, β = 91.06 °, γ = 119.00 °
Mg ×1 at 0.6273 0.2763 0.9156
Zn ×1 at 0.2201 0.4655 0.6940
Zn ×1 at 0.8077 0.6408 0.4673
Cu ×1 at 0.4488 0.8597 0.2581
W ×1 at 0.0080 0.0165 0.0245
O ×1 at 0.4001 0.4432 0.2043
O ×1 at 0.6176 0.5418 0.7522
O ×1 at 0.7836 0.2131 0.2144
O ×1 at 0.0270 0.8221 0.2136
O ×1 at 0.9005 0.1260 0.7495
O ×1 at 0.2128 0.8512 0.7532
Volume 121.2 Å³ per formula unit, formation energy -1.850 eV/atom

---

### PrNiC2
Space group Amm2 (No. 38), 8 atoms in the conventional cell
Cell: a = 3.792 Å, b = 4.535 Å, c = 6.104 Å
Pr ×2 at 0.5000 0.5000 0.5020
Ni ×2 at 0.0000 0.5000 0.1138
C ×4 at 0.0000 0.3501 0.8047
Volume 52.5 Å³ per formula unit, formation energy -0.357 eV/atom

---

### Zr2IrAu
Space group Fm-3m (No. 225), 16 atoms in the conventional cell
Cell: a = 6.666 Å
Zr ×8 at 0.2500 0.2500 0.7500
Ir ×4 at 0.0000 0.0000 0.0000
Au ×4 at 0.5000 0.0000 0.0000
Volume 74.1 Å³ per formula unit, formation energy -0.600 eV/atom

---

### Ag2BiSbSe4
Space group C2 (No. 5), 16 atoms in the conventional cell
Cell: a = 8.161 Å, b = 8.256 Å, c = 7.040 Å, β = 125.34 °
Ag ×2 at 0.5000 0.9785 0.0000
Ag ×2 at 0.5000 0.2221 0.5000
Bi ×2 at 0.5000 0.7420 0.5000
Sb ×2 at 0.5000 0.4894 0.0000
Se ×4 at 0.2288 0.7742 0.9903
Se ×4 at 0.2393 0.0098 0.4986
Volume 193.5 Å³ per formula unit, formation energy -0.228 eV/atom

---

### CrO
Space group I4/mmm (No. 139), 4 atoms in the conventional cell
Cell: a = 2.885 Å, c = 5.397 Å
Cr ×2 at 0.5000 0.5000 0.5000
O ×2 at 0.5000 0.5000 0.0000
Volume 22.5 Å³ per formula unit, formation energy -1.714 eV/atom

---

### Sc2H10S3O17
Space group P1 (No. 1), 64 atoms in the conventional cell
Cell: a = 5.508 Å, b = 9.891 Å, c = 13.399 Å, α = 77.52 °, β = 79.97 °, γ = 85.94 °
Sc: neighbours 6 to 7 O at 1.95–2.87 Å, 0 to 2 H at 2.41–2.43 Å
H: neighbours 0 to 1 O at 0.96–1.04 Å, 0 to 1 Sc at 2.41–2.43 Å
S: neighbours 3 to 4 O at 1.42–1.52 Å
O: neighbours 0 to 2 H at 0.96–1.04 Å, 0 to 2 O at 1.39–1.49 Å, 0 to 1 S at 1.42–1.52 Å, 0 to 2 Sc at 1.95–2.87 Å
Volume 350.7 Å³ per formula unit, formation energy -1.336 eV/atom


# Relaxed crystal structures (±0.07 eV/atom)

Li3V3B2O10
Space group Pmc2_1 (No. 26), 36 atoms in the conventional cell
Cell: a = 2.975 Å, b = 8.981 Å, c = 12.167 Å
Li ×2 at 0.5000 0.2376 0.0043
Li ×2 at 0.0000 0.2473 0.4996
Li ×2 at 0.0000 0.9843 0.3953
V ×2 at 0.5000 0.2396 0.2919
V ×2 at 0.0000 0.4872 0.1116
V ×2 at 0.5000 0.7599 0.2198
B ×2 at 0.0000 0.4716 0.8626
B ×2 at 0.0000 0.9679 0.6340
O ×2 at 0.5000 0.3564 0.1570
O ×2 at 0.5000 0.3693 0.5827
O ×2 at 0.0000 0.3742 0.3503
O ×2 at 0.0000 0.3909 0.7618
O ×2 at 0.0000 0.4014 0.9583
O ×2 at 0.5000 0.8449 0.3387
O ×2 at 0.5000 0.8526 0.9124
O ×2 at 0.0000 0.8736 0.1478
O ×2 at 0.0000 0.8881 0.7340
O ×2 at 0.0000 0.9046 0.5378
Volume 162.5 Å³ per formula unit, formation energy −2.557 eV/atom

---

ZrIr3B4
Space group P6_3/m (No. 176), 16 atoms in the conventional cell
Cell: a = 7.570 Å, c = 3.496 Å
Zr ×2 at 0.6667 0.3333 0.7500
B ×6 at 0.9481 0.5515 0.2500
B ×2 at 0.0000 0.0000 0.0000
Ir ×6 at 0.7433 0.6704 0.2500
Volume 86.7 Å³ per formula unit, formation energy −0.512 eV/atom

---

Ca10Mg2Sb9
Space group P4_2/mnm (No. 136), 84 atoms in the conventional cell
Cell: a = 11.827 Å, c = 17.167 Å
Ca ×16 at 0.9848 0.6616 0.3970
Ca ×16 at 0.2493 0.5108 0.6919
Ca ×4 at 0.5000 0.5000 0.8643
Ca ×4 at 0.1819 0.8181 0.0000
Mg ×4 at 0.7872 0.2128 0.5000
Mg ×4 at 0.1004 0.1004 0.0000
Sb ×8 at 0.8134 0.1866 0.3313
Sb ×4 at 0.5000 0.5000 0.6334
Sb ×8 at 0.2789 0.7211 0.1790
Sb ×4 at 0.6331 0.3669 0.0000
Sb ×4 at 0.0000 0.5000 0.2500
Sb ×8 at 0.6680 0.9662 0.0000
Volume 600.4 Å³ per formula unit, formation energy −1.056 eV/atom

---

LaCoNi4
Space group Cmmm (No. 65), 12 atoms in the conventional cell
Cell: a = 5.068 Å, b = 8.552 Å, c = 3.972 Å
La ×2 at 0.5000 0.0000 0.0000
Co ×2 at 0.0000 0.0000 0.5000
Ni ×4 at 0.0000 0.1628 0.0000
Ni ×4 at 0.2500 0.2500 0.5000
Volume 86.1 Å³ per formula unit, formation energy −0.195 eV/atom

---

LiB5O13
Space group C2/c (No. 15), 152 atoms in the conventional cell
Cell: a = 9.655 Å, b = 16.134 Å, c = 12.781 Å, β = 108.13 °
Li ×4 at 0.5000 0.8235 0.7500
Li ×4 at 0.5000 0.9981 0.7500
B ×8 at 0.7326 0.9370 0.6904
B ×8 at 0.3497 0.3466 0.5914
B ×8 at 0.6402 0.9185 0.4937
B ×8 at 0.7427 0.9109 0.8788
B ×8 at 0.8774 0.0197 0.8394
O ×8 at 0.4644 0.2964 0.5902
O ×8 at 0.7500 0.8662 0.4906
O ×8 at 0.5504 0.9407 0.3891
O ×8 at 0.8380 0.8746 0.6869
O ×8 at 0.6192 0.9489 0.5853
O ×8 at 0.6564 0.9063 0.7727
O ×8 at 0.8010 0.0150 0.7323
O ×8 at 0.7089 0.8623 0.9612
O ×8 at 0.8556 0.9637 0.9164
O ×8 at 0.4774 0.5815 0.8768
O ×8 at 0.4072 0.8144 0.5805
O ×8 at 0.2174 0.2135 0.7865
O ×8 at 0.3100 0.1906 0.7480
Volume 236.5 Å³ per formula unit, formation energy −1.620 eV/atom

---

Na3U2H28N9S10O44
Space group P-1 (No. 2), 96 atoms in the conventional cell
Cell: a = 9.153 Å, b = 10.345 Å, c = 12.885 Å, α = 92.05 °, β = 101.42 °, γ = 112.56 °
Na ×2 at 0.9960 0.3080 0.2343
Na ×1 at 0.0000 0.5000 0.0000
U ×2 at 0.4580 0.3507 0.2768
H ×2 at 0.0408 0.6620 0.4339
H ×2 at 0.3651 0.6440 0.0902
H ×2 at 0.1547 0.9807 0.1442
H ×2 at 0.2058 0.1898 0.7744
H ×2 at 0.2754 0.9012 0.1941
H ×2 at 0.1309 0.8363 0.4295
H ×2 at 0.0746 0.8206 0.1827
H ×2 at 0.2871 0.6476 0.9740
H ×2 at 0.3424 0.1170 0.7719
H ×2 at 0.2252 0.1268 0.6599
H ×2 at 0.2160 0.7583 0.5221
H ×2 at 0.9526 0.2207 0.4684
H ×2 at 0.1496 0.8387 0.0739
H ×2 at 0.1441 0.0151 0.7410
S ×2 at 0.1433 0.4651 0.7613
S ×2 at 0.3527 0.6194 0.3082
S ×2 at 0.5864 0.1276 0.2509
S ×2 at 0.1623 0.1160 0.4046
S ×2 at 0.1874 0.2569 0.0718
N ×2 at 0.4359 0.9785 0.0040
N ×2 at 0.2298 0.1125 0.7388
N ×2 at 0.1635 0.8854 0.1483
N ×1 at 0.5000 0.0000 0.5000
N ×2 at 0.1094 0.7584 0.4791
O ×2 at 0.4246 0.5286 0.6061
O ×2 at 0.4025 0.6868 0.4209
O ×2 at 0.0334 0.1648 0.3635
O ×2 at 0.1932 0.1194 0.5190
O ×2 at 0.1861 0.1931 0.1758
O ×2 at 0.4658 0.1695 0.1757
O ×2 at 0.4927 0.0188 0.7343
O ×2 at 0.3178 0.2223 0.3786
O ×2 at 0.4835 0.6533 0.2539
O ×2 at 0.2356 0.6836 0.2729
O ×2 at 0.0819 0.4988 0.6573
O ×2 at 0.2709 0.4644 0.3008
O ×2 at 0.7323 0.1570 0.2130
O ×2 at 0.1011 0.3150 0.7637
O ×2 at 0.6703 0.4621 0.2126
O ×2 at 0.1762 0.1606 0.9849
O ×2 at 0.6184 0.2268 0.3489
O ×2 at 0.9059 0.4739 0.1549
O ×2 at 0.2808 0.6655 0.0467
O ×2 at 0.1294 0.9796 0.3489
O ×2 at 0.0594 0.3098 0.0534
O ×2 at 0.3531 0.3783 0.1034
Volume 1096.0 Å³ per formula unit, formation energy −1.226 eV/atom

---

WTe3ICl6
Space group P2_1/c (No. 14), 44 atoms in the conventional cell
Cell: a = 11.496 Å, b = 10.445 Å, c = 11.472 Å, β = 112.40 °
Te ×4 at 0.3822 0.1898 0.0451
Te ×4 at 0.5601 0.2153 0.9507
Te ×4 at 0.4898 0.5101 0.7214
W ×4 at 0.8663 0.0078 0.7162
I ×4 at 0.2677 0.9688 0.7347
Cl ×4 at 0.9487 0.6156 0.0995
Cl ×4 at 0.8129 0.6775 0.2985
Cl ×4 at 0.0557 0.4770 0.3794
Cl ×4 at 0.3416 0.0065 0.4428
Cl ×4 at 0.1111 0.6904 0.8794
Cl ×4 at 0.2233 0.8741 0.1605
Volume 318.4 Å³ per formula unit, formation energy −0.607 eV/atom

---

Ca5Mg
Space group P-6m2 (No. 187), 6 atoms in the conventional cell
Cell: a = 3.882 Å, c = 18.303 Å
Ca ×2 at 0.3333 0.6667 0.3529
Ca ×2 at 0.6667 0.3333 0.1765
Ca ×1 at 0.3333 0.6667 0.0000
Mg ×1 at 0.6667 0.3333 0.5000
Volume 238.9 Å³ per formula unit, formation energy 0.031 eV/atom